# Relaxed crystal structure (calculated, machine-learned potential, ±3 kJ/mol per atom)

W2PO8
Space group P2_12_12_1 (No. 19), 44 atoms in the conventional cell
Cell: a = 5.279 Å, b = 6.572 Å, c = 17.368 Å
P ×4 at 0.7664 0.5517 0.8119; neighbours 4 O at 1.52 Å
W ×4 at 0.7572 0.9115 0.9554; neighbours 6 O at 1.87–1.97 Å
W ×4 at 0.7443 0.7476 0.6275; neighbours 6 O at 1.82–2.01 Å
O ×4 at 0.0311 0.7661 0.9959; neighbours 2 W at 1.87 Å
O ×4 at 0.7572 0.7439 0.8613; neighbours 1 P at 1.53 Å, 1 W at 1.97 Å
O ×4 at 0.7345 0.6109 0.7279; neighbours 1 P at 1.52 Å, 1 W at 1.96 Å
O ×4 at 0.0150 0.5980 0.5965; neighbours 2 W at 1.82–1.94 Å
O ×4 at 0.5201 0.5652 0.5877; neighbours 2 W at 1.82–1.93 Å
O ×4 at 0.5505 0.4111 0.8339; neighbours 1 P at 1.52 Å, 1 W at 2.01 Å
O ×4 at 0.0230 0.4491 0.8215; neighbours 1 P at 1.52 Å, 1 W at 2.01 Å
O ×4 at 0.7543 0.0894 0.0409; neighbours 2 W at 1.85–1.89 Å
Volume 150.6 Å³ per formula unit, formation energy -2424 kJ/mol

---

# Relaxed crystal structure (±0.03 eV/atom)

### WPO5
Space group C2/c (No. 15), 28 atoms in the conventional cell
Cell: a = 7.398 Å, b = 7.197 Å, c = 7.300 Å, β = 119.89 °
P ×4; neighbours 4 O at 1.52 Å
W ×4; neighbours 6 O at 1.88–1.98 Å
O ×8; neighbours 1 P at 1.53 Å, 1 W at 1.98 Å
O ×8; neighbours 1 P at 1.52 Å, 1 W at 1.98 Å
O ×4; neighbours 2 W at 1.88 Å
Volume 84.2 Å³ per formula unit, formation energy -2.259 eV/atom